Crystal structures (calculated, from a machine-learned potential, ±5 kJ/mol per atom)

### CrH17P2N4O9
Space group P2_1/c (No. 14), 132 atoms in the conventional cell
Cell: a = 7.387 Å, b = 13.501 Å, c = 11.718 Å, β = 93.82 °
Cr ×4; neighbours 2 O at 1.97 Å, 4 N at 2.06–2.09 Å
P ×4; neighbours 4 O at 1.50–1.64 Å
P ×4; neighbours 4 O at 1.49–1.61 Å
H ×4; neighbours 1 O at 1.01 Å
H ×4; neighbours 1 N at 1.02 Å
H ×4; neighbours 1 N at 1.02 Å
H ×4; neighbours 1 N at 1.02 Å
H ×4; neighbours 1 N at 1.02 Å
H ×4; neighbours 1 N at 1.02 Å
H ×4; neighbours 1 N at 1.02 Å
H ×4; neighbours 1 N at 1.02 Å
H ×4; neighbours 1 N at 1.02 Å
H ×4; neighbours 1 N at 1.02 Å
H ×4; neighbours 1 N at 1.02 Å
H ×4; neighbours 1 N at 1.02 Å
H ×4; neighbours 1 N at 1.02 Å
H ×4; neighbours 1 O at 0.97 Å
H ×4; neighbours 1 O at 0.98 Å
H ×4; neighbours 1 O at 0.97 Å
H ×4; neighbours 1 O at 0.98 Å
N ×4; neighbours 3 H at 1.02 Å, 1 Cr at 2.06 Å
N ×4; neighbours 3 H at 1.02 Å, 1 Cr at 2.06 Å
N ×4; neighbours 3 H at 1.02 Å, 1 Cr at 2.07 Å
N ×4; neighbours 3 H at 1.02 Å, 1 Cr at 2.09 Å
O ×4; neighbours 1 P at 1.53 Å, 1 Cr at 1.97 Å
O ×4; neighbours 1 P at 1.51 Å
O ×4; neighbours 1 P at 1.50 Å
O ×4; neighbours 2 P at 1.61–1.64 Å
O ×4; neighbours 1 P at 1.51 Å, 1 Cr at 1.97 Å
O ×4; neighbours 1 P at 1.49 Å
O ×4; neighbours 1 H at 1.01 Å, 1 P at 1.55 Å
O ×4; neighbours 2 H at 0.97 Å
O ×4; neighbours 2 H at 0.97 Å
Volume 291.5 Å³ per formula unit, formation energy -3729 kJ/mol

### CrH16P2N3O10
Space group P2_1/c (No. 14), 128 atoms in the conventional cell
Cell: a = 7.838 Å, b = 10.002 Å, c = 15.149 Å, β = 103.78 °
Cr ×4; neighbours 3 O at 1.96–1.98 Å, 3 N at 2.07 Å
P ×4; neighbours 4 O at 1.50–1.63 Å
P ×4; neighbours 4 O at 1.49–1.59 Å
H ×4; neighbours 1 O at 1.02 Å
H ×4; neighbours 1 O at 1.00 Å
H ×4; neighbours 1 O at 0.99 Å
H ×4; neighbours 1 N at 1.02 Å
H ×4; neighbours 1 N at 1.02 Å
H ×4; neighbours 1 N at 1.02 Å
H ×4; neighbours 1 N at 1.02 Å
H ×4; neighbours 1 N at 1.02 Å
H ×4; neighbours 1 N at 1.02 Å
H ×4; neighbours 1 N at 1.02 Å
H ×4; neighbours 1 N at 1.02 Å
H ×4; neighbours 1 N at 1.02 Å
H ×4; neighbours 1 O at 0.98 Å
H ×4; neighbours 1 O at 0.98 Å
H ×4; neighbours 1 O at 0.97 Å
H ×4; neighbours 1 O at 0.98 Å
N ×4; neighbours 3 H at 1.02 Å, 1 Cr at 2.07 Å
N ×4; neighbours 3 H at 1.02 Å, 1 Cr at 2.07 Å
N ×4; neighbours 3 H at 1.02 Å, 1 Cr at 2.07 Å
O ×4; neighbours 1 P at 1.52 Å, 1 Cr at 1.96 Å
O ×4; neighbours 1 P at 1.50 Å
O ×4; neighbours 1 P at 1.51 Å
O ×4; neighbours 2 P at 1.59–1.63 Å
O ×4; neighbours 1 P at 1.51 Å, 1 Cr at 1.96 Å
O ×4; neighbours 1 P at 1.49 Å
O ×4; neighbours 1 H at 1.02 Å, 1 P at 1.56 Å
O ×4; neighbours 2 H at 0.99 Å, 1 Cr at 1.98 Å
O ×4; neighbours 2 H at 0.98 Å
O ×4; neighbours 2 H at 0.97 Å
Volume 288.4 Å³ per formula unit, formation energy -3902 kJ/mol

### RbCrH8N2O8
Space group I-42m (No. 121), 40 atoms in the conventional cell
Cell: a = 6.963 Å, c = 7.882 Å
Rb ×2; neighbours 8 O at 2.90–2.99 Å
Cr ×2; neighbours 8 O at 1.88–1.94 Å
H ×16; neighbours 1 N at 1.03 Å
N ×4; neighbours 4 H at 1.03 Å
O ×8; neighbours 1 O at 1.45 Å, 1 Cr at 1.88 Å, 1 Rb at 2.90 Å
O ×8; neighbours 1 O at 1.45 Å, 1 Cr at 1.94 Å, 1 Rb at 2.99 Å
Volume 191.1 Å³ per formula unit, formation energy -1372 kJ/mol

### CrH10N4S2O8
Space group P-1 (No. 2), 25 atoms in the conventional cell
Cell: a = 5.441 Å, b = 5.680 Å, c = 7.226 Å, α = 92.29 °, β = 103.47 °, γ = 97.46 °
Cr ×1; neighbours 4 O at 2.05–2.37 Å, 2 N at 2.14 Å
H ×2; neighbours 1 N at 1.03 Å
H ×2; neighbours 1 N at 1.02 Å
H ×2; neighbours 1 N at 1.04 Å
H ×2; neighbours 1 N at 1.02 Å
H ×2; neighbours 1 N at 1.04 Å
S ×2; neighbours 4 O at 1.47–1.50 Å
N ×2; neighbours 3 H at 1.02 Å, 1 N at 1.44 Å
N ×2; neighbours 2 H at 1.02 Å, 1 N at 1.44 Å, 1 Cr at 2.14 Å
O ×2; neighbours 1 S at 1.50 Å, 1 Cr at 2.05 Å
O ×2; neighbours 1 S at 1.47 Å, 1 Cr at 2.37 Å
O ×2; neighbours 1 S at 1.47 Å
O ×2; neighbours 1 S at 1.47 Å
Volume 214.8 Å³ per formula unit, formation energy -2204 kJ/mol

### Zn3CrH80N8S8O56
Space group P-1 (No. 2), 156 atoms in the conventional cell
Cell: a = 9.447 Å, b = 12.454 Å, c = 13.795 Å, α = 109.15 °, β = 100.04 °, γ = 111.48 °
Zn: neighbours 6 O at 2.06–2.11 Å
Cr: neighbours 6 O at 2.06–2.33 Å
H: neighbours 0 to 1 N at 1.02 Å, 0 to 1 O at 0.97 Å
S: neighbours 4 O at 1.46–1.49 Å
N: neighbours 4 H at 1.02 Å
O: neighbours 0 to 2 H at 0.97 Å, 0 to 1 Cr at 2.06–2.33 Å, 0 to 1 Zn at 2.06–2.11 Å, 0 to 1 S at 1.46–1.49 Å
Volume 1344.3 Å³ per formula unit, formation energy -17299 kJ/mol

### Na4Cr2H6O11
Space group Fdd2 (No. 43), 184 atoms in the conventional cell
Cell: a = 8.592 Å, b = 34.889 Å, c = 6.741 Å
Na ×16; neighbours 7 O at 2.37–2.80 Å
Na ×16; neighbours 5 O at 2.30–2.38 Å
Cr ×16; neighbours 4 O at 1.64–1.66 Å
H ×16; neighbours 1 O at 0.97 Å
H ×16; neighbours 1 O at 0.97 Å
H ×16; neighbours 1 O at 0.98 Å
O ×16; neighbours 1 Cr at 1.66 Å, 2 Na at 2.38–2.41 Å
O ×16; neighbours 1 Cr at 1.64 Å, 3 Na at 2.30–2.80 Å
O ×16; neighbours 1 Cr at 1.64 Å, 2 Na at 2.42–2.47 Å
O ×16; neighbours 1 Cr at 1.66 Å, 2 Na at 2.37–2.52 Å
O ×16; neighbours 2 H at 0.97 Å, 2 Na at 2.37–2.44 Å
O ×8; neighbours 2 H at 0.98 Å, 2 Na at 2.33 Å
Volume 252.6 Å³ per formula unit, formation energy -3671 kJ/mol


Crystal structures (±0.05 eV per atom)

CrH5O4
Space group P1 (No. 1), 10 atoms in the conventional cell
Cell: a = 2.990 Å, b = 4.692 Å, c = 5.422 Å, α = 92.23 °, β = 98.15 °, γ = 91.72 °
Cr ×1 at 0.4947 0.0315 0.5227
H ×1 at 0.8582 0.8091 0.8954
H ×1 at 0.0886 0.3423 0.8024
H ×1 at 0.4948 0.0829 0.0517
H ×1 at 0.9872 0.6125 0.4924
H ×1 at 0.6232 0.3912 0.1923
O ×1 at 0.0329 0.2929 0.6262
O ×1 at 0.9516 0.7893 0.4009
O ×1 at 0.5528 0.8695 0.8472
O ×1 at 0.4160 0.2276 0.1860
Volume 75.2 Å³ per formula unit, formation energy -13.89 eV per formula unit

---

CrHO2
Space group Pmn2_1 (No. 31), 8 atoms in the conventional cell
Cell: a = 2.954 Å, b = 4.324 Å, c = 4.857 Å
Cr ×2 at 0.0000 0.2672 0.4851
H ×2 at 0.0000 0.1961 0.9637
O ×2 at 0.5000 0.5085 0.6365
O ×2 at 0.0000 0.0082 0.8376
Volume 31.0 Å³ per formula unit, formation energy -7.65 eV per formula unit

---

CrHO2
Space group P2_1/c (No. 14), 16 atoms in the conventional cell
Cell: a = 4.822 Å, b = 5.962 Å, c = 5.166 Å, β = 110.91 °
Cr ×4 at 0.4972 0.1250 0.7411
H ×4 at 0.9512 0.3759 0.7311
O ×4 at 0.2848 0.1266 0.3426
O ×4 at 0.7238 0.3770 0.6558
Volume 34.7 Å³ per formula unit, formation energy -7.61 eV per formula unit

---

CrHO2
Space group R3m (No. 160), 12 atoms in the conventional cell
Cell: a = 2.980 Å, c = 13.531 Å
Cr ×3 at 0.0000 0.0000 0.0016
H ×3 at 0.3333 0.6667 0.1825
O ×3 at 0.3333 0.6667 0.0710
O ×3 at 0.3333 0.6667 0.2580
Volume 34.7 Å³ per formula unit, formation energy -7.61 eV per formula unit